Relaxed crystal structures (calculated, ±1.2 kcal/mol per atom)

Nb4Cr7Si8
Space group Pnma (No. 62), 76 atoms in the conventional cell
Cell: a = 13.209 Å, b = 4.852 Å, c = 15.781 Å
Nb ×4 at 0.5647 0.7500 0.1947; neighbours 7 Si at 2.58–2.69 Å, 8 Cr at 2.90–3.11 Å, 1 Nb at 3.25 Å
Nb ×4 at 0.7466 0.7500 0.4733; neighbours 7 Si at 2.67–2.75 Å, 4 Nb at 2.99–3.04 Å, 6 Cr at 3.07–3.31 Å
Nb ×4 at 0.8655 0.7500 0.0416; neighbours 7 Si at 2.54–2.70 Å, 6 Cr at 3.01–3.08 Å, 3 Nb at 3.04–3.28 Å
Nb ×4 at 0.6232 0.7500 0.9948; neighbours 6 Si at 2.56–2.74 Å, 5 Cr at 2.68–3.06 Å, 6 Nb at 2.99–4.06 Å
Cr ×4 at 0.8138 0.7500 0.7489; neighbours 6 Si at 2.35–2.60 Å, 6 Cr at 2.79–3.03 Å, 2 Nb at 3.03 Å
Cr ×8 at 0.5585 0.5100 0.3772; neighbours 4 Cr at 2.33–2.92 Å, 6 Si at 2.50–2.57 Å, 4 Nb at 3.05–3.14 Å
Cr ×8 at 0.8641 0.4927 0.3254; neighbours 5 Cr at 2.35–2.99 Å, 5 Si at 2.44–2.48 Å, 3 Nb at 2.93–3.07 Å
Cr ×4 at 0.6347 0.7500 0.6549; neighbours 6 Si at 2.38–2.59 Å, 5 Cr at 2.79–2.94 Å, 3 Nb at 3.01–3.22 Å
Cr ×4 at 0.9513 0.7500 0.5948; neighbours 6 Si at 2.46–2.83 Å, 6 Nb at 2.68–3.31 Å, 3 Cr at 2.99–3.03 Å
Si ×4 at 0.9460 0.7500 0.4392; neighbours 5 Cr at 2.44–2.83 Å, 5 Nb at 2.56–2.74 Å
Si ×8 at 0.7153 0.4987 0.1210; neighbours 3 Cr at 2.38–2.54 Å, 2 Si at 2.41–2.44 Å, 4 Nb at 2.61–2.67 Å
Si ×4 at 0.5497 0.7500 0.5177; neighbours 5 Cr at 2.44–2.53 Å, 4 Nb at 2.61–2.70 Å
Si ×4 at 0.7791 0.7500 0.8948; neighbours 5 Cr at 2.35–2.50 Å, 4 Nb at 2.58–2.75 Å
Si ×4 at 0.9106 0.7500 0.1983; neighbours 6 Cr at 2.44–2.59 Å, 2 Nb at 2.54–2.64 Å
Si ×4 at 0.9971 0.7500 0.7472; neighbours 7 Cr at 2.39–2.52 Å, 2 Nb at 2.69 Å
Si ×4 at 0.7073 0.7500 0.3059; neighbours 6 Cr at 2.44–2.60 Å, 2 Nb at 2.58–2.69 Å
Volume 252.9 Å³ per formula unit, formation energy -205 kcal/mol

---

Nb3Cr8Si8
Space group Pnma (No. 62), 76 atoms in the conventional cell
Cell: a = 13.080 Å, b = 4.822 Å, c = 15.706 Å
Nb ×4 at 0.5647 0.7500 0.6951; neighbours 7 Si at 2.56–2.67 Å, 9 Cr at 2.89–3.26 Å
Nb ×4 at 0.8648 0.7500 0.5420; neighbours 7 Si at 2.53–2.68 Å, 7 Cr at 3.00–3.25 Å, 2 Nb at 3.05 Å
Nb ×4 at 0.7506 0.7500 0.9716; neighbours 7 Si at 2.63–2.72 Å, 8 Cr at 2.94–3.31 Å, 2 Nb at 3.05 Å
Cr ×8 at 0.8667 0.4936 0.8282; neighbours 6 Cr at 2.35–2.96 Å, 5 Si at 2.43–2.46 Å, 2 Nb at 2.89–2.98 Å
Cr ×8 at 0.5600 0.5089 0.8775; neighbours 4 Cr at 2.33–2.92 Å, 6 Si at 2.49–2.58 Å, 4 Nb at 3.03–3.12 Å
Cr ×4 at 0.6373 0.7500 0.1554; neighbours 6 Si at 2.38–2.58 Å, 5 Cr at 2.70–2.96 Å, 3 Nb at 3.00–3.24 Å
Cr ×4 at 0.9558 0.7500 0.0947; neighbours 6 Si at 2.38–2.75 Å, 6 Cr at 2.59–3.07 Å, 3 Nb at 2.89–3.31 Å
Cr ×4 at 0.6233 0.7500 0.4932; neighbours 6 Si at 2.44–2.73 Å, 5 Cr at 2.59–3.07 Å, 4 Nb at 2.94–3.26 Å
Cr ×4 at 0.8115 0.7500 0.2480; neighbours 6 Si at 2.38–2.59 Å, 6 Cr at 2.70–3.06 Å, 2 Nb at 3.02 Å
Si ×8 at 0.7114 0.5007 0.6171; neighbours 4 Cr at 2.40–2.56 Å, 2 Si at 2.40 Å, 3 Nb at 2.57–2.63 Å
Si ×4 at 0.7091 0.7500 0.8053; neighbours 6 Cr at 2.43–2.59 Å, 2 Nb at 2.56–2.67 Å
Si ×4 at 0.9099 0.7500 0.6988; neighbours 6 Cr at 2.45–2.58 Å, 2 Nb at 2.53–2.62 Å
Si ×4 at 0.5506 0.7500 0.0178; neighbours 5 Cr at 2.44–2.52 Å, 4 Nb at 2.61–2.72 Å
Si ×4 at 0.9530 0.7500 0.9431; neighbours 8 Cr at 2.38–2.75 Å, 2 Nb at 2.62–2.68 Å
Si ×4 at 0.7749 0.7500 0.3965; neighbours 6 Cr at 2.38–2.51 Å, 3 Nb at 2.57–2.70 Å
Si ×4 at 0.9967 0.7500 0.2481; neighbours 7 Cr at 2.38–2.50 Å, 2 Nb at 2.67 Å
Volume 247.7 Å³ per formula unit, formation energy -183 kcal/mol

---

NbCrTc2
Space group Fm-3m (No. 225), 16 atoms in the conventional cell
Cell: a = 6.154 Å
Nb ×4 at 0.0000 0.0000 0.5000; neighbours 8 Tc at 2.66 Å, 6 Cr at 3.08 Å
Cr ×4 at 0.5000 0.0000 0.5000; neighbours 8 Tc at 2.66 Å, 6 Nb at 3.08 Å
Tc ×8 at 0.7500 0.7500 0.2500; neighbours 4 Nb at 2.66 Å, 4 Cr at 2.66 Å, 6 Tc at 3.08 Å
Volume 58.3 Å³ per formula unit, formation energy -10 kcal/mol

* * *

Relaxed crystal structures (±0.05 eV/atom)

### NbCr2Tc
Space group Fm-3m (No. 225), 16 atoms in the conventional cell
Cell: a = 6.057 Å
Nb ×4 at 0.0000 0.5000 0.5000; neighbours 8 Cr at 2.62 Å, 6 Tc at 3.03 Å
Cr ×8 at 0.7500 0.7500 0.7500; neighbours 4 Tc at 2.62 Å, 4 Nb at 2.62 Å, 6 Cr at 3.03 Å
Tc ×4 at 0.0000 0.0000 0.5000; neighbours 8 Cr at 2.62 Å, 6 Nb at 3.03 Å
Volume 55.5 Å³ per formula unit, formation energy -0.017 eV/atom

---

### NbVCr
Space group Imma (No. 74), 12 atoms in the conventional cell
Cell: a = 4.947 Å, b = 5.040 Å, c = 7.052 Å
Nb ×4 at 0.0000 0.2500 0.8759; neighbours 6 V at 2.91–2.94 Å, 6 Cr at 2.91–2.94 Å, 4 Nb at 3.05–3.07 Å
V ×4 at 0.5000 0.5000 0.0000; neighbours 4 Cr at 2.50 Å, 2 V at 2.52 Å, 6 Nb at 2.91–2.94 Å
Cr ×4 at 0.2500 0.2500 0.2500; neighbours 2 Cr at 2.47 Å, 4 V at 2.50 Å, 6 Nb at 2.91–2.94 Å
Volume 44.0 Å³ per formula unit, formation energy -0.100 eV/atom

---

### NbCrW
Space group F-43m (No. 216), 12 atoms in the conventional cell
Cell: a = 6.033 Å
Nb ×4 at 0.5000 0.5000 0.0000; neighbours 4 W at 2.61 Å, 6 Cr at 3.02 Å
Cr ×4 at 0.0000 0.5000 0.0000; neighbours 4 W at 2.61 Å, 6 Nb at 3.02 Å
W ×4 at 0.2500 0.7500 0.2500; neighbours 4 Cr at 2.61 Å, 4 Nb at 2.61 Å
Volume 54.9 Å³ per formula unit, formation energy 1.108 eV/atom

---

### NbCr2W
Space group Immm (No. 71), 8 atoms in the conventional cell
Cell: a = 3.084 Å, b = 4.396 Å, c = 8.559 Å
Nb ×2 at 0.5000 0.5000 0.0000; neighbours 8 Cr at 2.66–3.05 Å, 4 W at 2.69 Å, 2 Nb at 3.08 Å
Cr ×4 at 0.5000 0.0000 0.7529; neighbours 4 W at 2.62–3.08 Å, 4 Nb at 2.66–3.05 Å, 6 Cr at 2.69–3.08 Å
W ×2 at 0.0000 0.0000 0.0000; neighbours 8 Cr at 2.62–3.08 Å, 4 Nb at 2.69 Å, 2 W at 3.08 Å
Volume 58.0 Å³ per formula unit, formation energy 0.109 eV/atom